## Relaxed crystal structure (computed, ±1.2 kcal/mol per atom)

Gd2ZnIn
Space group Fm-3m (No. 225), 16 atoms in the conventional cell
Cell: a = 7.362 Å
Gd ×8 at 0.7500 0.7500 0.2500; neighbours 4 In at 3.19 Å, 4 Zn at 3.19 Å, 6 Gd at 3.68 Å
Zn ×4 at 0.0000 0.0000 0.0000; neighbours 8 Gd at 3.19 Å
In ×4 at 0.0000 0.0000 0.5000; neighbours 8 Gd at 3.19 Å
Volume 99.8 Å³ per formula unit, formation energy -44 kcal/mol
Same arrangement of atoms: Eu2CdGa, Pr2HgPb, Ca2PdHg, Nd2AgTl